# Crystal structures (computed, ±5 kJ/mol per atom)

Mg3Cr
Space group P6_3/mmc (No. 194), 8 atoms in the conventional cell
Cell: a = 6.169 Å, c = 4.957 Å
Mg ×6 at 0.3409 0.1704 0.7500; neighbours 8 Mg at 3.01–3.15 Å, 4 Cr at 3.03–3.08 Å
Cr ×2 at 0.3333 0.6667 0.7500; neighbours 12 Mg at 3.03–3.08 Å
Volume 81.7 Å³ per formula unit, formation energy 92 kJ/mol

Mg3Cr
Space group Pmm2 (No. 25), 4 atoms in the conventional cell
Cell: a = 3.098 Å, b = 4.951 Å, c = 5.357 Å
Mg ×1 at 0.0000 0.5000 0.6646; neighbours 8 Mg at 3.07–3.10 Å, 4 Cr at 3.09–3.10 Å
Mg ×1 at 0.0000 0.0000 0.3262; neighbours 8 Mg at 3.02–3.17 Å, 4 Cr at 3.04 Å
Mg ×1 at 0.5000 0.0000 0.8430; neighbours 10 Mg at 3.02–3.17 Å, 2 Cr at 3.02 Å
Cr ×1 at 0.5000 0.5000 0.1663; neighbours 10 Mg at 3.02–3.10 Å, 2 Cr at 3.10 Å
Volume 82.2 Å³ per formula unit, formation energy 98 kJ/mol

MgCr
Space group Pm-3m (No. 221), 2 atoms in the conventional cell
Cell: a = 3.320 Å
Mg ×1 at 0.0000 0.0000 0.0000; neighbours 8 Cr at 2.87 Å, 6 Mg at 3.32 Å
Cr ×1 at 0.5000 0.5000 0.5000; neighbours 8 Mg at 2.87 Å, 6 Cr at 3.32 Å
Volume 36.6 Å³ per formula unit, formation energy 92 kJ/mol

Mg6CrMn
Space group Amm2 (No. 38), 16 atoms in the conventional cell
Cell: a = 4.932 Å, b = 6.160 Å, c = 10.797 Å
Mg ×4 at 0.5000 0.2561 0.0831; neighbours 2 Mn at 2.98–3.23 Å, 8 Mg at 3.01–3.16 Å, 2 Cr at 3.06 Å
Mg ×2 at 0.5000 0.0000 0.3321; neighbours 10 Mg at 3.04–3.12 Å, 2 Mn at 3.08 Å
Mg ×4 at 0.0000 0.7445 0.4171; neighbours 2 Cr at 3.00–3.22 Å, 8 Mg at 3.01–3.15 Å, 2 Mn at 3.07 Å
Mg ×2 at 0.0000 0.0000 0.1680; neighbours 10 Mg at 3.04–3.12 Å, 2 Cr at 3.08 Å
Mn ×2 at 0.5000 0.5000 0.3219; neighbours 2 Cr at 2.92 Å, 10 Mg at 2.98–3.23 Å
Cr ×2 at 0.0000 0.5000 0.1772; neighbours 2 Mn at 2.92 Å, 10 Mg at 3.00–3.22 Å
Volume 164.0 Å³ per formula unit, formation energy 135 kJ/mol

MgMn5Cr2O12
Space group P1 (No. 1), 20 atoms in the conventional cell
Cell: a = 5.037 Å, b = 5.063 Å, c = 9.634 Å, α = 77.95 °, β = 84.67 °, γ = 60.87 °
Mg ×1 at 0.8328 0.3249 0.9854; neighbours 6 O at 2.00–2.19 Å
Mn ×1 at 0.1612 0.8848 0.2556; neighbours 6 O at 1.87–2.24 Å
Mn ×1 at 0.5152 0.0065 0.9857; neighbours 6 O at 1.86–2.33 Å
Mn ×1 at 0.5485 0.4738 0.5206; neighbours 6 O at 1.89–2.54 Å, 1 Mn at 2.78 Å
Mn ×1 at 0.8402 0.5516 0.2509; neighbours 6 O at 1.89–2.22 Å
Mn ×1 at 0.1584 0.4610 0.7431; neighbours 6 O at 1.84–2.11 Å, 1 Mn at 2.78 Å
Cr ×1 at 0.4933 0.7859 0.7451; neighbours 6 O at 1.90–2.06 Å
Cr ×1 at 0.4955 0.2206 0.2587; neighbours 6 O at 1.93–2.04 Å
O ×1 at 0.1971 0.0851 0.8711; neighbours 2 Mn at 1.86–1.97 Å, 1 Mg at 2.02 Å, 1 Cr at 2.06 Å
O ×1 at 0.2300 0.7540 0.6222; neighbours 2 Mn at 1.85–1.90 Å, 1 Cr at 1.94 Å
O ×1 at 0.4795 0.8420 0.3647; neighbours 3 Mn at 1.90–2.09 Å, 1 Cr at 2.01 Å
O ×1 at 0.5471 0.5670 0.1352; neighbours 3 Mn at 1.89–2.33 Å, 1 Cr at 2.02 Å, 1 Mg at 2.07 Å
O ×1 at 0.8084 0.7172 0.8750; neighbours 2 Mn at 1.93–2.11 Å, 1 Cr at 1.96 Å, 1 Mg at 2.00 Å
O ×1 at 0.8281 0.5256 0.6433; neighbours 2 Mn at 1.85–2.06 Å, 1 Cr at 1.90 Å
O ×1 at 0.1639 0.5213 0.3507; neighbours 3 Mn at 1.87–2.54 Å, 1 Cr at 1.93 Å
O ×1 at 0.1974 0.2155 0.1305; neighbours 3 Mn at 1.92–2.22 Å, 1 Cr at 2.04 Å, 1 Mg at 2.19 Å
O ×1 at 0.4685 0.4233 0.8676; neighbours 2 Mn at 1.97–2.09 Å, 1 Cr at 2.02 Å, 1 Mg at 2.04 Å
O ×1 at 0.4459 0.1890 0.6375; neighbours 2 Mn at 1.84–1.89 Å, 1 Cr at 2.00 Å
O ×1 at 0.7939 0.2228 0.3731; neighbours 3 Mn at 1.93–2.23 Å, 1 Cr at 1.95 Å
O ×1 at 0.8148 0.9496 0.1342; neighbours 1 Cr at 2.02 Å, 3 Mn at 2.04 Å, 1 Mg at 2.16 Å
Volume 209.9 Å³ per formula unit, formation energy −3990 kJ/mol

Mg6MnCrO8
Space group P4/mmm (No. 123), 16 atoms in the conventional cell
Cell: a = 4.263 Å, c = 8.416 Å
Mg ×1 at 0.5000 0.5000 0.5000; neighbours 6 O at 2.04–2.13 Å
Mg ×1 at 0.0000 0.0000 0.5000; neighbours 6 O at 2.09–2.13 Å
Mg ×4 at 0.5000 0.0000 0.2522; neighbours 6 O at 2.09–2.13 Å
Mn ×1 at 0.5000 0.5000 0.0000; neighbours 6 O at 2.13–2.17 Å
Cr ×1 at 0.0000 0.0000 0.0000; neighbours 6 O at 2.11–2.13 Å
O ×2 at 0.5000 0.5000 0.2577; neighbours 5 Mg at 2.04–2.13 Å, 1 Mn at 2.17 Å
O ×2 at 0.0000 0.0000 0.2512; neighbours 5 Mg at 2.09–2.13 Å, 1 Cr at 2.11 Å
O ×2 at 0.5000 0.0000 0.0000; neighbours 2 Mg at 2.12 Å, 2 Mn at 2.13 Å, 2 Cr at 2.13 Å
O ×2 at 0.5000 0.0000 0.5000; neighbours 6 Mg at 2.09–2.13 Å
Volume 153.0 Å³ per formula unit, formation energy −4292 kJ/mol


# Crystal structures (±0.03 eV/atom)

### MgCrNbO4
Space group I-4m2 (No. 119), 14 atoms in the conventional cell
Cell: a = 4.189 Å, c = 8.159 Å
Mg ×2 at 0.0000 0.5000 0.7500
Nb ×2 at 0.5000 0.0000 0.7500
Cr ×2 at 0.0000 0.0000 0.5000
O ×4 at 0.5000 0.5000 0.7550
O ×4 at 0.0000 0.5000 0.5015
Volume 71.6 Å³ per formula unit, formation energy -2.367 eV/atom

---

### Mg14CrNbO16
Space group Pmmm (No. 47), 32 atoms in the conventional cell
Cell: a = 4.236 Å, b = 8.423 Å, c = 8.552 Å
Mg ×1 at 0.5000 0.0000 0.5000
Mg ×1 at 0.5000 0.5000 0.5000
Mg ×2 at 0.0000 0.7458 0.0000
Mg ×2 at 0.0000 0.7495 0.5000
Mg ×2 at 0.0000 0.0000 0.7450
Mg ×2 at 0.0000 0.5000 0.7460
Mg ×4 at 0.5000 0.7467 0.7452
Nb ×1 at 0.5000 0.0000 0.0000
Cr ×1 at 0.5000 0.5000 0.0000
O ×2 at 0.5000 0.0000 0.7387
O ×2 at 0.5000 0.5000 0.7342
O ×4 at 0.0000 0.7504 0.7511
O ×1 at 0.0000 0.0000 0.0000
O ×1 at 0.0000 0.5000 0.0000
O ×1 at 0.0000 0.0000 0.5000
O ×1 at 0.0000 0.5000 0.5000
O ×2 at 0.5000 0.7389 0.0000
O ×2 at 0.5000 0.7515 0.5000
Volume 305.1 Å³ per formula unit, formation energy -2.863 eV/atom

---

### MgNd2Cr2O8
Space group C2 (No. 5), 26 atoms in the conventional cell
Cell: a = 6.435 Å, b = 10.388 Å, c = 6.216 Å, β = 120.42 °
Nd ×2 at 0.0000 0.1262 0.0000
Nd ×2 at 0.0000 0.9024 0.5000
Mg ×2 at 0.0000 0.6128 0.5000
Cr ×2 at 0.0000 0.3533 0.5000
Cr ×2 at 0.0000 0.6286 0.0000
O ×4 at 0.0747 0.7137 0.7978
O ×4 at 0.1140 0.2702 0.3409
O ×4 at 0.2392 0.4744 0.6569
O ×4 at 0.2656 0.5398 0.1716
Volume 179.2 Å³ per formula unit, formation energy -2.790 eV/atom


# JMg14Cr, J = Ca, Sr and Ba, space group P-6m2 (No. 187) (±5 kJ/mol per atom)

compound  a (Å)  c (Å)   volume per formula unit (Å³)  formation energy from the elements (kJ/mol)
CaMg14Cr  6.454  10.303  371.7                         125
SrMg14Cr  6.525  10.373  382.5                         174
BaMg14Cr  6.562  10.474  390.6                         221


# Crystal structures (±1.2 kcal/mol per atom)

### MgCr4O12
Space group C2 (No. 5), 34 atoms in the conventional cell
Cell: a = 10.114 Å, b = 9.016 Å, c = 5.582 Å, β = 109.65 °
Mg ×2 at 0.0000 0.9197 0.5000; neighbours 6 O at 2.06–2.09 Å
Cr ×4 at 0.7970 0.4077 0.0106; neighbours 4 O at 1.59–1.72 Å
Cr ×4 at 0.7943 0.6000 0.5188; neighbours 4 O at 1.61–1.82 Å
O ×4 at 0.6283 0.4134 0.8814; neighbours 1 Cr at 1.61 Å, 1 Mg at 2.09 Å
O ×4 at 0.8452 0.2392 0.0482; neighbours 1 Cr at 1.59 Å
O ×4 at 0.6259 0.5888 0.4402; neighbours 1 Cr at 1.61 Å, 1 Mg at 2.08 Å
O ×4 at 0.8681 0.4864 0.8016; neighbours 2 Cr at 1.72–1.82 Å
O ×4 at 0.8545 0.4947 0.2994; neighbours 2 Cr at 1.71–1.81 Å
O ×4 at 0.8658 0.7636 0.5603; neighbours 1 Cr at 1.62 Å, 1 Mg at 2.06 Å
Volume 239.7 Å³ per formula unit, formation energy -691 kcal/mol

---

### Be2TiRh
Space group Fm-3m (No. 225), 16 atoms in the conventional cell
Cell: a = 5.649 Å
Ti ×4 at 0.5000 0.0000 0.0000; neighbours 8 Be at 2.45 Å, 6 Rh at 2.82 Å, 12 Ti at 3.99 Å
Be ×8 at 0.2500 0.7500 0.7500; neighbours 4 Rh at 2.45 Å, 4 Ti at 2.45 Å
Rh ×4 at 0.0000 0.0000 0.0000; neighbours 8 Be at 2.45 Å, 6 Ti at 2.82 Å
Volume 45.1 Å³ per formula unit, formation energy -43 kcal/mol
Same arrangement of atoms: AcHg2In

---

### KNdSe2O8
Space group P2_1/c (No. 14), 48 atoms in the conventional cell
Cell: a = 8.636 Å, b = 7.297 Å, c = 10.991 Å, β = 91.31 °
K ×4 at 0.9322 0.3571 0.6594; neighbours 10 O at 2.71–3.41 Å
Nd ×4 at 0.4420 0.1651 0.6524; neighbours 9 O at 2.42–2.69 Å
Se ×4 at 0.6917 0.1626 0.8922; neighbours 4 O at 1.60–1.66 Å
Se ×4 at 0.2164 0.3423 0.9113; neighbours 4 O at 1.60–1.66 Å
O ×4 at 0.3782 0.8338 0.9715; neighbours 1 Se at 1.63 Å, 1 Nd at 2.42 Å, 1 K at 3.02 Å
O ×4 at 0.3964 0.4978 0.6873; neighbours 1 Se at 1.66 Å, 2 Nd at 2.49–2.54 Å
O ×4 at 0.8771 0.1471 0.8979; neighbours 1 Se at 1.60 Å, 3 K at 2.76–3.08 Å
O ×4 at 0.1925 0.2539 0.5446; neighbours 1 Se at 1.64 Å, 1 Nd at 2.52 Å, 1 K at 2.71 Å
O ×4 at 0.3815 0.4508 0.9442; neighbours 1 Se at 1.66 Å, 2 Nd at 2.44–2.48 Å
O ×4 at 0.0853 0.4834 0.8653; neighbours 1 Se at 1.60 Å, 2 K at 2.74 Å
O ×4 at 0.3622 0.8401 0.6938; neighbours 1 Se at 1.66 Å, 2 Nd at 2.51–2.69 Å, 1 K at 3.04 Å
O ×4 at 0.2493 0.1827 0.8098; neighbours 1 Se at 1.64 Å, 1 Nd at 2.43 Å, 2 K at 2.87–3.41 Å
Volume 173.1 Å³ per formula unit, formation energy -504 kcal/mol

---

### Na2MnS2O8
Space group C2/c (No. 15), 52 atoms in the conventional cell
Cell: a = 10.012 Å, b = 8.084 Å, c = 8.648 Å, β = 116.83 °
Na ×8 at 0.8636 0.4476 0.5605; neighbours 8 O at 2.29–2.97 Å
Mn ×4 at 0.0000 0.0791 0.2500; neighbours 6 O at 2.14–2.23 Å
S ×8 at 0.8101 0.2122 0.8136; neighbours 4 O at 1.47 Å
O ×8 at 0.6547 0.6306 0.8170; neighbours 1 S at 1.48 Å, 1 Mn at 2.19 Å, 2 Na at 2.29–2.81 Å
O ×8 at 0.6448 0.6031 0.5351; neighbours 1 S at 1.47 Å, 1 Mn at 2.23 Å, 1 Na at 2.45 Å
O ×8 at 0.8888 0.3714 0.8599; neighbours 1 S at 1.47 Å, 3 Na at 2.34–2.56 Å
O ×8 at 0.8537 0.7367 0.7669; neighbours 1 S at 1.48 Å, 1 Mn at 2.14 Å, 2 Na at 2.91–2.97 Å
Volume 156.1 Å³ per formula unit, formation energy -599 kcal/mol

---

### Ba2ZnReO6
Space group Fm-3m (No. 225), 40 atoms in the conventional cell
Cell: a = 8.066 Å
Ba ×8 at 0.2500 0.7500 0.2500; neighbours 12 O at 2.85 Å
Zn ×4 at 0.0000 0.0000 0.0000; neighbours 6 O at 2.11 Å
Re ×4 at 0.5000 0.5000 0.5000; neighbours 6 O at 1.92 Å
O ×24 at 0.5000 0.5000 0.2620; neighbours 1 Re at 1.92 Å, 1 Zn at 2.11 Å, 4 Ba at 2.85 Å
Volume 131.2 Å³ per formula unit, formation energy -560 kcal/mol
Same arrangement of atoms: K2CuTaI6, Ca2HfNbO6, CeEu2WO6, Ba2GdNbO6

---

### MgTi4O8
Space group Cm (No. 8), 26 atoms in the conventional cell
Cell: a = 12.674 Å, b = 3.791 Å, c = 6.656 Å, β = 108.20 °
Mg ×2 at 0.1830 0.5000 0.0026; neighbours 5 O at 1.94–2.07 Å
Ti ×2 at 0.3132 0.5000 0.7214; neighbours 6 O at 1.74–2.49 Å
Ti ×2 at 0.0969 0.0000 0.6537; neighbours 6 O at 1.95–2.27 Å, 1 Ti at 2.69 Å
Ti ×2 at 0.2007 0.0000 0.3216; neighbours 6 O at 1.85–2.13 Å
Ti ×2 at 0.4056 0.5000 0.3318; neighbours 6 O at 1.92–2.22 Å, 1 Ti at 2.69 Å
O ×2 at 0.0576 0.0000 0.3364; neighbours 3 Ti at 1.85–2.01 Å
O ×2 at 0.1355 0.5000 0.6914; neighbours 3 Ti at 1.95–2.20 Å, 1 Mg at 1.97 Å
O ×2 at 0.1510 0.0000 0.0125; neighbours 2 Mg at 1.94 Å, 2 Ti at 1.95–2.27 Å
O ×2 at 0.4431 0.5000 0.6568; neighbours 3 Ti at 1.83–2.06 Å
O ×2 at 0.2299 0.5000 0.3301; neighbours 4 Ti at 1.93–2.49 Å, 1 Mg at 2.07 Å
O ×2 at 0.3430 0.5000 0.9945; neighbours 2 Ti at 1.74–2.13 Å, 1 Mg at 2.05 Å
O ×2 at 0.2681 0.0000 0.6448; neighbours 4 Ti at 2.00–2.19 Å
O ×2 at 0.3688 0.0000 0.3224; neighbours 3 Ti at 1.95–2.13 Å
Volume 151.9 Å³ per formula unit, formation energy -934 kcal/mol


# Polymorphs of MgCr2O5 (±1.2 kcal/mol)

a) Pmmn, 89.7 Å³ per formula unit, energy above the lowest 5.3 kcal/mol; a = 3.189 Å, b = 11.855 Å, c = 4.746 Å; origin choice 2
   Mg (0.250, 0.250, 0.078): 6 O at 2.13–2.25 Å
   Cr (0.750, 0.105, 0.543): 5 O at 1.68–2.08 Å
   O (0.250, 0.750, 0.626): 2 Cr at 1.89 Å, 2 Mg at 2.13 Å
   O (0.250, 0.067, 0.380): 3 Cr at 1.83–2.08 Å
   O (0.750, 0.360, 0.885): 1 Cr at 1.68 Å, 2 Mg at 2.25 Å

b) Cmcm, 97.7 Å³ per formula unit, energy above the lowest 0.0 kcal/mol; a = 3.835 Å, b = 9.699 Å, c = 10.504 Å
   Mg (0.000, 0.387, 0.750): 6 O at 2.00–2.23 Å
   Cr (0.500, 0.208, 0.594): 5 O at 1.64–1.97 Å
   O (0.000, 0.192, 0.250): 2 Cr at 1.90 Å, 2 Mg at 2.06 Å
   O (0.500, 0.250, 0.080): 3 Cr at 1.88–1.97 Å, 1 Mg at 2.23 Å
   O (0.500, 0.041, 0.624): 1 Cr at 1.64 Å, 1 Mg at 2.00 Å


# Mg6QCr, Q = Ti, V, Mn and Co, space group Amm2 (No. 38) (±0.05 eV per atom)

compound,a (Å),b (Å),c (Å),volume per formula unit (Å³),Q–Mg distance (Å),formation energy (eV per formula unit)
Mg6TiCr,4.949,6.144,10.842,164.8,3.01,1.74
Mg6VCr,4.936,6.044,10.805,161.2,2.98,2.21
Mg6MnCr,4.954,6.188,10.734,164.5,3.03,1.44
Mg6CoCr,4.819,6.048,10.524,153.3,2.90,1.86